## Relaxed crystal structure (calculated, machine-learned potential, ±0.7 kcal/mol per atom)

Li3NbV2O6
Space group C2/m (No. 12), 48 atoms in the conventional cell
Cell: a = 15.040 Å, b = 2.869 Å, c = 11.943 Å, β = 123.21 °
Li ×2 at 0.0000 0.0000 0.5000
Li ×2 at 0.5000 0.5000 0.0000
Li ×4 at 0.6745 0.0000 0.0116
Li ×4 at 0.6693 0.0000 0.5103
Nb ×4 at 0.0090 0.0000 0.7494
V ×4 at 0.6709 0.0000 0.2483
V ×4 at 0.6537 0.0000 0.7505
O ×4 at 0.6713 0.5000 0.8809
O ×4 at 0.6626 0.5000 0.3609
O ×4 at 0.8305 0.0000 0.3578
O ×4 at 0.3227 0.5000 0.8616
O ×4 at 0.4938 0.0000 0.8678
O ×4 at 0.5101 0.0000 0.3892
Volume 107.8 Å³ per formula unit, formation energy -686 kcal/mol


## Relaxed crystal structures (±0.03 eV/atom)

### Li2NbV3O8
Space group Cm (No. 8), 28 atoms in the conventional cell
Cell: a = 11.997 Å, b = 3.997 Å, c = 6.539 Å, β = 107.27 °
Li ×2 at 0.4459 0.5000 0.6423; neighbours 5 O at 1.95–2.06 Å
Li ×2 at 0.0573 0.0000 0.3424; neighbours 5 O at 2.00–2.09 Å
Nb ×2 at 0.2880 0.0000 0.7200; neighbours 6 O at 1.76–2.34 Å, 2 V at 2.88 Å
V ×2 at 0.1113 0.5000 0.6967; neighbours 6 O at 1.91–2.10 Å, 2 Nb at 2.88 Å
V ×2 at 0.3926 0.0000 0.3164; neighbours 6 O at 1.96–2.06 Å
V ×2 at 0.2065 0.5000 0.2703; neighbours 6 O at 1.68–2.43 Å
O ×2 at 0.3808 0.5000 0.3265; neighbours 2 Li at 1.98–2.09 Å, 3 V at 2.01 Å
O ×2 at 0.2768 0.5000 0.6593; neighbours 2 Nb at 2.03 Å, 1 Li at 2.06 Å, 2 V at 2.07–2.43 Å
O ×2 at 0.1538 0.5000 0.0018; neighbours 2 V at 1.68–1.91 Å
O ×2 at 0.0618 0.5000 0.3608; neighbours 3 V at 1.96–2.10 Å, 2 Li at 2.00 Å
O ×2 at 0.4378 0.0000 0.6467; neighbours 1 Nb at 1.99 Å, 2 Li at 2.00 Å, 2 V at 2.01–2.06 Å
O ×2 at 0.3475 0.0000 0.0010; neighbours 1 Nb at 1.76 Å, 1 V at 1.97 Å
O ×2 at 0.2275 0.0000 0.3452; neighbours 1 Li at 2.04 Å, 3 V at 2.04 Å, 1 Nb at 2.34 Å
O ×2 at 0.1121 0.0000 0.6706; neighbours 2 Li at 1.95–2.05 Å, 2 V at 2.01 Å, 1 Nb at 2.04 Å
Volume 149.7 Å³ per formula unit, formation energy -2.540 eV/atom

### Li3NbV3O8
Space group C2/m (No. 12), 60 atoms in the conventional cell
Cell: a = 10.377 Å, b = 5.910 Å, c = 10.237 Å, β = 109.15 °
Li ×2 at 0.0000 0.0000 0.0000; neighbours 6 O at 2.15–2.18 Å
Li ×2 at 0.0000 0.5000 0.5000; neighbours 6 O at 2.15–2.19 Å
Li ×8 at 0.0006 0.7562 0.2477; neighbours 6 O at 2.10–2.22 Å
Nb ×4 at 0.7525 0.5000 0.2447; neighbours 6 O at 1.95–2.03 Å
V ×4 at 0.2494 0.0000 0.7523; neighbours 6 O at 1.99–2.06 Å
V ×4 at 0.7500 0.7500 0.5000; neighbours 6 O at 2.02–2.05 Å
V ×4 at 0.7500 0.7500 0.0000; neighbours 6 O at 2.07–2.09 Å
O ×4 at 0.1335 0.0000 0.8735; neighbours 3 V at 1.99–2.07 Å, 3 Li at 2.10–2.18 Å
O ×4 at 0.1404 0.5000 0.3800; neighbours 3 V at 2.02–2.04 Å, 3 Li at 2.19–2.22 Å
O ×4 at 0.1316 0.5000 0.8711; neighbours 1 Nb at 1.95 Å, 2 V at 2.09 Å, 2 Li at 2.13 Å
O ×4 at 0.1412 0.0000 0.3754; neighbours 1 Nb at 2.03 Å, 2 V at 2.03 Å, 2 Li at 2.16 Å
O ×8 at 0.1354 0.2416 0.1337; neighbours 1 Nb at 1.98 Å, 2 V at 2.05–2.09 Å, 2 Li at 2.10–2.15 Å
O ×8 at 0.1379 0.7417 0.6319; neighbours 1 Nb at 2.00 Å, 2 V at 2.05 Å, 2 Li at 2.15–2.18 Å
Volume 148.3 Å³ per formula unit, formation energy -2.496 eV/atom

### LiNbVO4
Space group C2 (No. 5), 56 atoms in the conventional cell
Cell: a = 8.410 Å, b = 8.515 Å, c = 8.421 Å, β = 90.59 °
Li ×2 at 0.0000 0.9991 0.5000; neighbours 4 O at 1.97–2.00 Å
Li ×2 at 0.0000 0.4905 0.0000; neighbours 4 O at 1.97–2.00 Å
Li ×4 at 0.7460 0.2542 0.7383; neighbours 4 O at 1.88–1.98 Å
Nb ×4 at 0.1274 0.6260 0.3608; neighbours 6 O at 1.92–2.11 Å
Nb ×4 at 0.6097 0.6212 0.8919; neighbours 6 O at 1.99–2.22 Å, 1 Nb at 2.61 Å, 2 V at 2.79 Å
V ×4 at 0.6270 0.8755 0.6279; neighbours 6 O at 1.98–2.06 Å
V ×4 at 0.8832 0.8802 0.8844; neighbours 6 O at 2.03–2.12 Å, 1 V at 2.75 Å, 2 Nb at 2.79 Å
O ×4 at 0.1332 0.8575 0.3657; neighbours 1 Nb at 1.97 Å, 1 Li at 2.00 Å, 2 V at 2.02–2.12 Å
O ×4 at 0.6368 0.8566 0.8622; neighbours 2 V at 1.98–2.09 Å, 1 Li at 2.00 Å, 1 Nb at 2.03 Å
O ×4 at 0.8758 0.8880 0.1251; neighbours 1 Li at 1.92 Å, 1 Nb at 1.99 Å, 2 V at 2.03 Å
O ×4 at 0.8860 0.3929 0.6121; neighbours 1 Li at 1.98 Å, 1 Nb at 2.00 Å, 2 V at 2.03 Å
O ×4 at 0.1278 0.6340 0.1327; neighbours 2 Nb at 1.92–2.22 Å, 1 Li at 1.97 Å, 1 V at 2.10 Å
O ×4 at 0.6390 0.6347 0.6305; neighbours 2 Nb at 1.97–2.22 Å, 1 Li at 1.97 Å, 1 V at 2.05 Å
O ×4 at 0.6326 0.6175 0.1346; neighbours 1 Li at 1.88 Å, 1 V at 2.03 Å, 2 Nb at 2.05 Å
O ×4 at 0.1110 0.6168 0.6099; neighbours 1 Li at 1.95 Å, 2 Nb at 2.02–2.11 Å, 1 V at 2.06 Å
Volume 75.4 Å³ per formula unit, formation energy -2.588 eV/atom

### LiNb7V12O48
Space group P1 (No. 1), 68 atoms in the conventional cell
Cell: a = 5.037 Å, b = 10.350 Å, c = 17.528 Å, α = 89.26 °, β = 87.79 °, γ = 88.96 °
Li: neighbours 5 O at 1.98–2.22 Å
Nb: neighbours 6 O at 1.78–2.32 Å
V: neighbours 4 to 5 O at 1.58–2.04 Å
O: neighbours 1 to 2 V at 1.58–2.04 Å, 0 to 2 Nb at 1.78–2.32 Å, 0 to 1 Li at 1.98–2.22 Å
Volume 912.9 Å³ per formula unit, formation energy -2.456 eV/atom